Crystal structures of KMg6MnO8 (calculated, machine-learned potential, ±2 kcal/mol)

A) P4/mmm, 164.6 Å³ per formula unit, relative energy 0.0 kcal/mol; a = 4.424 Å, c = 8.414 Å
   K: 6 O at 2.21–2.37 Å
   Mg: 6 O at 2.06–2.23 Å
   Mn: 6 O at 1.83–2.21 Å
   O: 0 to 2 Mn at 1.83–2.21 Å, 4 to 6 Mg at 2.06–2.23 Å, 0 to 2 K at 2.21–2.37 Å
B) Amm2, 165.7 Å³ per formula unit, relative energy 12.6 kcal/mol; a = 8.682 Å, b = 6.221 Å, c = 6.134 Å
   K: 8 O at 2.19–3.52 Å
   Mg: 6 O at 1.95–2.28 Å
   Mn: 6 O at 1.82–2.55 Å
   O: 2 to 6 Mg at 1.95–2.28 Å, 0 to 2 Mn at 1.82–2.55 Å, 0 to 2 K at 2.19–3.52 Å